Crystal structures (calculated, machine-learned potential, ±0.05 eV/atom)

Li2NbVO4
Space group Imm2 (No. 44), 32 atoms in the conventional cell
Cell: a = 5.857 Å, b = 5.975 Å, c = 8.377 Å
Li ×4 at 0.7531 0.0000 0.2514
Li ×4 at 0.5000 0.2452 0.9938
Nb ×4 at 0.7236 0.5000 0.2533
V ×4 at 0.5000 0.2620 0.4974
O ×4 at 0.0000 0.2594 0.2438
O ×4 at 0.7400 0.0000 0.5116
O ×4 at 0.7550 0.5000 0.4959
O ×4 at 0.5000 0.2291 0.2525
Volume 73.3 Å³ per formula unit, formation energy -2.470 eV/atom

Li3Fe4O3F9
Space group P1 (No. 1), 19 atoms in the conventional cell
Cell: a = 5.565 Å, b = 5.950 Å, c = 6.001 Å, α = 100.63 °, β = 96.90 °, γ = 99.32 °
Li ×1 at 0.5962 0.3364 0.1414
Li ×1 at 0.1473 0.5823 0.3165
Li ×1 at 0.4047 0.6730 0.8719
Fe ×1 at 0.7093 0.8804 0.3874
Fe ×1 at 0.8437 0.3690 0.6609
Fe ×1 at 0.0020 0.0018 0.9970
Fe ×1 at 0.2736 0.0903 0.5691
O ×1 at 0.9190 0.0616 0.6876
O ×1 at 0.5741 0.1673 0.4329
O ×1 at 0.0553 0.9368 0.3003
F ×1 at 0.9519 0.3168 0.1113
F ×1 at 0.6667 0.9080 0.0398
F ×1 at 0.8262 0.5947 0.4591
F ×1 at 0.4444 0.6158 0.2072
F ×1 at 0.4148 0.8171 0.6022
F ×1 at 0.6084 0.4475 0.8400
F ×1 at 0.1823 0.3940 0.5656
F ×1 at 0.3251 0.1265 0.9336
F ×1 at 0.0551 0.6806 0.8763
Volume 190.4 Å³ per formula unit, formation energy -2.478 eV/atom

Hf2Pd2In
Space group P4_2/mnm (No. 136), 20 atoms in the conventional cell
Cell: a = 7.351 Å, c = 6.822 Å
Hf ×4 at 0.1521 0.1521 0.0000
Hf ×4 at 0.6850 0.3150 0.0000
In ×4 at 0.5000 0.0000 0.2500
Pd ×8 at 0.3699 0.3699 0.2170
Volume 92.2 Å³ per formula unit, formation energy -0.748 eV/atom